# Relaxed crystal structures (computed, ±0.03 eV per atom)

### LiMnP2O7
Space group P-1 (No. 2), 22 atoms in the conventional cell
Cell: a = 6.139 Å, b = 6.168 Å, c = 6.920 Å, α = 82.70 °, β = 68.21 °, γ = 81.46 °
Li ×2 at 0.7054 0.0191 0.8367
Mn ×2 at 0.9055 0.3533 0.2318
P ×2 at 0.7829 0.8628 0.2397
P ×2 at 0.6498 0.6046 0.6533
O ×2 at 0.0623 0.9662 0.7543
O ×2 at 0.6124 0.9492 0.1363
O ×2 at 0.3629 0.2084 0.5252
O ×2 at 0.2198 0.3049 0.2302
O ×2 at 0.0514 0.3396 0.8573
O ×2 at 0.6065 0.4039 0.2062
O ×2 at 0.7695 0.3951 0.5536
Volume 119.9 Å³ per formula unit, formation energy -27.14 eV per formula unit

### Ag2ZnO4
Space group Fddd (No. 70), 56 atoms in the conventional cell, origin choice 2
Cell: a = 6.101 Å, b = 10.508 Å, c = 11.427 Å
Zn ×8 at 0.1250 0.1250 0.6250
Ag ×16 at 0.1250 0.6250 0.4940
O ×32 at 0.4354 0.5605 0.7501
Volume 91.6 Å³ per formula unit, formation energy -2.52 eV per formula unit